Relaxed crystal structures (calculated, ±0.05 eV/atom)

### LiV4Ge4O16
Space group P2 (No. 3), 25 atoms in the conventional cell
Cell: a = 4.364 Å, b = 11.250 Å, c = 4.659 Å, β = 91.00 °
Li ×1 at 0.5000 0.6993 0.0000
V ×1 at 0.5000 0.5570 0.5000
V ×1 at 0.0000 0.0716 0.5000
V ×1 at 0.0000 0.9330 0.0000
V ×1 at 0.5000 0.4345 0.0000
Ge ×1 at 0.5000 0.8214 0.5000
Ge ×1 at 0.0000 0.6763 0.0000
Ge ×1 at 0.0000 0.3207 0.5000
Ge ×1 at 0.5000 0.1803 0.0000
O ×2 at 0.2742 0.3071 0.8281
O ×2 at 0.2446 0.4366 0.3322
O ×2 at 0.2526 0.0606 0.8280
O ×2 at 0.2492 0.5653 0.8415
O ×2 at 0.2268 0.1914 0.3304
O ×2 at 0.2326 0.8070 0.8308
O ×2 at 0.2732 0.6929 0.3265
O ×2 at 0.2486 0.9366 0.3260
Volume 228.7 Å³ per formula unit, formation energy -2.116 eV/atom

### Ce2NiPtSn2
Space group Pmc2_1 (No. 26), 12 atoms in the conventional cell
Cell: a = 4.558 Å, b = 7.819 Å, c = 7.379 Å
Ce ×2 at 0.5000 0.9481 0.4836
Ce ×2 at 0.0000 0.5532 0.5120
Ni ×2 at 0.0000 0.8363 0.8008
Sn ×2 at 0.5000 0.3273 0.3158
Sn ×2 at 0.0000 0.1551 0.6780
Pt ×2 at 0.5000 0.6608 0.2098
Volume 131.5 Å³ per formula unit, formation energy -0.957 eV/atom

### Na6Zr4Si7Ge4S5O48
Space group P1 (No. 1), 222 atoms in the conventional cell
Cell: a = 8.717 Å, b = 14.983 Å, c = 22.342 Å, α = 89.20 °, β = 87.77 °, γ = 89.21 °
Na: neighbours 5 to 8 O at 2.21–3.04 Å
Zr: neighbours 6 to 7 O at 1.92–2.39 Å
Si: neighbours 4 O at 1.58–1.68 Å
Ge: neighbours 4 to 6 O at 1.71–2.10 Å
S: neighbours 4 O at 1.42–1.56 Å
O: neighbours 0 to 1 Si at 1.58–1.68 Å, 0 to 2 Zr at 1.92–2.39 Å, 0 to 2 Na at 2.21–3.04 Å, 0 to 1 Ge at 1.71–2.10 Å, 0 to 1 S at 1.42–1.56 Å
Volume 971.7 Å³ per formula unit, formation energy -2.479 eV/atom

### Mg2TaWO6
Space group R3 (No. 146), 30 atoms in the conventional cell
Cell: a = 5.204 Å, c = 14.015 Å
Mg ×3 at 0.0000 0.0000 0.7730
Mg ×3 at 0.3333 0.6667 0.9436
Ta ×3 at 0.6667 0.3333 0.8156
W ×3 at 0.0000 0.0000 0.9808
O ×9 at 0.3253 0.0225 0.8843
O ×9 at 0.9658 0.6261 0.7214
Volume 109.6 Å³ per formula unit, formation energy -2.605 eV/atom


Relaxed crystal structures (±5 kJ/mol per atom)

TaSiAs
Space group P4/nmm (No. 129), 6 atoms in the conventional cell, origin choice 2
Cell: a = 3.495 Å, c = 7.802 Å
Ta ×2 at 0.2500 0.2500 0.2559
Si ×2 at 0.7500 0.2500 0.0000
As ×2 at 0.2500 0.2500 0.6107
Volume 47.6 Å³ per formula unit, formation energy -170 kJ/mol

---

Mg14MnGa
Space group P-6m2 (No. 187), 16 atoms in the conventional cell
Cell: a = 6.273 Å, c = 10.111 Å
Mg ×3 at 0.6677 0.8339 0.0000
Mg ×3 at 0.6648 0.8324 0.5000
Mg ×6 at 0.8299 0.1701 0.2499
Mg ×2 at 0.3333 0.6667 0.2494
Mn ×1 at 0.6667 0.3333 0.0000
Ga ×1 at 0.6667 0.3333 0.5000
Volume 344.6 Å³ per formula unit, formation energy 20 kJ/mol

---

K4U5B2O21
Space group Pc (No. 7), 64 atoms in the conventional cell
Cell: a = 6.725 Å, b = 11.751 Å, c = 13.342 Å, β = 90.36 °
K ×2 at 0.4996 0.0916 0.9179
K ×2 at 0.5011 0.5892 0.5860
K ×2 at 0.5021 0.2728 0.3791
K ×2 at 0.4994 0.7818 0.1156
U ×2 at 0.0138 0.3733 0.2546
U ×2 at 0.9870 0.8729 0.2475
U ×2 at 0.9938 0.4019 0.5388
U ×2 at 0.0058 0.9028 0.9632
U ×2 at 0.0018 0.2500 0.0015
B ×2 at 0.9567 0.5980 0.3122
B ×2 at 0.0427 0.0982 0.1902
O ×2 at 0.2657 0.3997 0.5432
O ×2 at 0.7335 0.9015 0.9592
O ×2 at 0.9188 0.2921 0.8382
O ×2 at 0.0871 0.7924 0.6649
O ×2 at 0.9752 0.5678 0.2142
O ×2 at 0.0216 0.0676 0.2880
O ×2 at 0.0147 0.2807 0.4037
O ×2 at 0.9844 0.7818 0.0982
O ×2 at 0.2661 0.2685 0.9740
O ×2 at 0.7372 0.7683 0.5303
O ×2 at 0.9994 0.0909 0.9181
O ×2 at 0.0036 0.5906 0.5840
O ×2 at 0.7214 0.3990 0.5330
O ×2 at 0.2783 0.9002 0.9682
O ×2 at 0.2815 0.3960 0.2588
O ×2 at 0.7186 0.8951 0.2440
O ×2 at 0.9764 0.5132 0.3827
O ×2 at 0.0211 0.0140 0.1194
O ×2 at 0.7464 0.3514 0.2463
O ×2 at 0.2551 0.8523 0.2543
O ×2 at 0.5042 0.1085 0.1646
Volume 527.1 Å³ per formula unit, formation energy -8925 kJ/mol

---

Na3Sc2P3O12
Space group Cc (No. 9), 80 atoms in the conventional cell
Cell: a = 15.337 Å, b = 8.896 Å, c = 9.075 Å, β = 123.41 °
Na ×4 at 0.3103 0.3496 0.4409
Na ×4 at 0.0058 0.6093 0.7621
Na ×4 at 0.6716 0.5755 0.6766
Sc ×4 at 0.8992 0.7532 0.9446
Sc ×4 at 0.0974 0.2530 0.0476
P ×4 at 0.8579 0.3906 0.7597
P ×4 at 0.1405 0.6092 0.2374
P ×4 at 0.0024 0.9539 0.7493
O ×4 at 0.0827 0.8598 0.7385
O ×4 at 0.9258 0.1528 0.2561
O ×4 at 0.9416 0.3187 0.9376
O ×4 at 0.0561 0.6830 0.0630
O ×4 at 0.8841 0.3665 0.6222
O ×4 at 0.1127 0.6266 0.3744
O ×4 at 0.7525 0.3218 0.7043
O ×4 at 0.2437 0.6864 0.2975
O ×4 at 0.8530 0.5611 0.7816
O ×4 at 0.1476 0.4395 0.2166
O ×4 at 0.5620 0.5524 0.9134
O ×4 at 0.4384 0.4512 0.0818
Volume 258.4 Å³ per formula unit, formation energy -5811 kJ/mol

---

Li2CrP2O7
Space group P1 (No. 1), 48 atoms in the conventional cell
Cell: a = 6.534 Å, b = 9.141 Å, c = 10.356 Å, α = 68.03 °, β = 88.69 °, γ = 72.22 °
Li ×1 at 0.9323 0.1738 0.5305
Li ×1 at 0.3469 0.0634 0.3858
Li ×1 at 0.4435 0.5051 0.0293
Li ×1 at 0.6924 0.1736 0.9478
Li ×1 at 0.9002 0.4947 0.9462
Li ×1 at 0.0929 0.9132 0.0594
Li ×1 at 0.6563 0.9431 0.6124
Li ×1 at 0.0841 0.8444 0.4798
Cr ×1 at 0.6520 0.5223 0.2561
Cr ×1 at 0.2736 0.0899 0.7748
Cr ×1 at 0.7278 0.8955 0.2315
Cr ×1 at 0.3457 0.4694 0.7476
P ×1 at 0.9098 0.1900 0.2039
P ×1 at 0.3035 0.1717 0.0714
P ×1 at 0.4256 0.2958 0.5274
P ×1 at 0.8724 0.4081 0.7132
P ×1 at 0.1378 0.5675 0.2871
P ×1 at 0.5739 0.7029 0.4799
P ×1 at 0.6976 0.8125 0.9311
P ×1 at 0.0963 0.8006 0.7974
O ×1 at 0.8661 0.0790 0.1356
O ×1 at 0.4316 0.0634 0.2133
O ×1 at 0.7123 0.3365 0.1829
O ×1 at 0.0219 0.0921 0.3517
O ×1 at 0.9736 0.4943 0.2620
O ×1 at 0.0733 0.2757 0.1052
O ×1 at 0.3723 0.1512 0.5157
O ×1 at 0.9796 0.2524 0.6852
O ×1 at 0.6366 0.3117 0.4750
O ×1 at 0.6289 0.6643 0.0135
O ×1 at 0.4107 0.2782 0.6815
O ×1 at 0.3268 0.5523 0.1995
O ×1 at 0.2533 0.0717 0.9972
O ×1 at 0.7757 0.5458 0.5627
O ×1 at 0.2361 0.4644 0.4478
O ×1 at 0.7404 0.9153 0.0063
O ×1 at 0.6907 0.3936 0.8068
O ×1 at 0.5896 0.7108 0.3288
O ×1 at 0.4046 0.2999 0.9855
O ×1 at 0.3692 0.6791 0.5385
O ×1 at 0.0398 0.7467 0.2766
O ×1 at 0.6166 0.8550 0.4834
O ×1 at 0.9280 0.7186 0.8897
O ×1 at 0.0273 0.4663 0.7733
O ×1 at 0.9910 0.8959 0.6470
O ×1 at 0.2921 0.6498 0.8227
O ×1 at 0.5655 0.9220 0.7906
O ×1 at 0.1330 0.9123 0.8647
Volume 135.8 Å³ per formula unit, formation energy -2887 kJ/mol

---

NiH36C60N12
Space group P-1 (No. 2), 109 atoms in the conventional cell
Cell: a = 9.804 Å, b = 10.068 Å, c = 10.395 Å, α = 77.83 °, β = 80.56 °, γ = 79.66 °
Ni ×1 at 0.5000 0.0000 0.0000
H ×2 at 0.6857 0.1479 0.0338
H ×2 at 0.9624 0.0503 0.0795
H ×2 at 0.2250 0.9976 0.0040
H ×2 at 0.6932 0.0088 0.1465
H ×2 at 0.6289 0.7389 0.0753
H ×2 at 0.0386 0.0764 0.1969
H ×2 at 0.7186 0.3559 0.1106
H ×2 at 0.4665 0.2592 0.0410
H ×2 at 0.5546 0.1615 0.7564
H ×2 at 0.0232 0.1935 0.0634
H ×2 at 0.6191 0.4467 0.0055
H ×2 at 0.5213 0.0142 0.7364
H ×2 at 0.5840 0.1897 0.2960
H ×2 at 0.6924 0.0691 0.3728
H ×2 at 0.3130 0.2087 0.0786
H ×2 at 0.5324 0.1042 0.4405
H ×2 at 0.6754 0.0290 0.7692
H ×2 at 0.5601 0.4178 0.1634
C ×2 at 0.1532 0.2590 0.2947
C ×2 at 0.8571 0.3186 0.3109
C ×2 at 0.0673 0.1781 0.3968
C ×2 at 0.0982 0.4560 0.8216
C ×2 at 0.3011 0.2652 0.5845
C ×2 at 0.0515 0.1452 0.6401
C ×2 at 0.1503 0.7469 0.2471
C ×2 at 0.2190 0.3914 0.7540
C ×2 at 0.2724 0.2770 0.3513
C ×2 at 0.0598 0.6033 0.7887
C ×2 at 0.2168 0.2633 0.7125
C ×2 at 0.0288 0.6050 0.1501
C ×2 at 0.0786 0.7926 0.5953
C ×2 at 0.3251 0.4019 0.3150
C ×2 at 0.2600 0.2078 0.4881
C ×2 at 0.3553 0.3941 0.5468
C ×2 at 0.1455 0.4951 0.1658
C ×2 at 0.2608 0.5126 0.2208
C ×2 at 0.2638 0.6406 0.2616
C ×2 at 0.3293 0.6089 0.3814
C ×2 at 0.3047 0.4721 0.6514
C ×2 at 0.0311 0.7285 0.1909
C ×2 at 0.2675 0.6148 0.6196
C ×2 at 0.3673 0.4612 0.4143
C ×2 at 0.0995 0.8248 0.3516
C ×2 at 0.1332 0.1465 0.5164
C ×2 at 0.0936 0.2044 0.7397
C ×2 at 0.0909 0.3665 0.2034
C ×2 at 0.2800 0.6843 0.4826
C ×2 at 0.1633 0.7941 0.4675
N ×2 at 0.6860 0.0448 0.0485
N ×2 at 0.0440 0.0906 0.0967
N ×2 at 0.4013 0.2059 0.0119
N ×2 at 0.5710 0.0586 0.7920
N ×2 at 0.5919 0.0938 0.3525
N ×2 at 0.6186 0.3733 0.0892
Volume 978.2 Å³ per formula unit, formation energy 855 kJ/mol

---

NaH2N
Space group Fddd (No. 70), 64 atoms in the conventional cell, origin choice 2
Cell: a = 7.983 Å, b = 8.877 Å, c = 10.361 Å
Na ×16 at 0.6250 0.1250 0.9811
H ×32 at 0.9437 0.0854 0.0567
N ×16 at 0.1125 0.8750 0.3750
Volume 45.9 Å³ per formula unit, formation energy -148 kJ/mol

---

Ba2HoReO6
Space group Fm-3m (No. 225), 40 atoms in the conventional cell
Cell: a = 8.347 Å
Ba ×8 at 0.7500 0.2500 0.2500
Ho ×4 at 0.0000 0.0000 0.5000
Re ×4 at 0.5000 0.0000 0.5000
O ×24 at 0.5000 0.0000 0.2645
Volume 145.4 Å³ per formula unit, formation energy -2839 kJ/mol